# Polymorphs of TbNi4Al (calculated, ±7 meV/atom)

a) Cmmm, 84.2 Å³ per formula unit, energy above the lowest 0 meV/atom; a = 4.996 Å, b = 8.403 Å, c = 4.011 Å
   Tb (0.000, 0.000, 0.500): 14 Ni at 2.79–3.16 Å, 4 Al at 3.20 Å, 2 Tb at 4.01 Å
   Al (0.000, 0.500, 0.000): 8 Ni at 2.44 Å, 4 Tb at 3.20 Å
   Ni (0.000, 0.331, 0.500): 2 Al at 2.45 Å, 7 Ni at 2.46–2.85 Å, 3 Tb at 2.79–2.87 Å
   Ni (0.750, 0.250, 0.000): 2 Al at 2.44 Å, 6 Ni at 2.46–2.50 Å, 4 Tb at 3.16 Å

b) P-6m2, 84.9 Å³ per formula unit, energy above the lowest 63 meV/atom; a = 5.040 Å, c = 3.857 Å
   Tb (0.333, 0.667, 0.500): 15 Ni at 2.91–3.17 Å, 3 Al at 2.91 Å, 2 Tb at 3.86 Å
   Al (0.667, 0.333, 0.500): 9 Ni at 2.43–2.91 Å, 3 Tb at 2.91 Å
   Ni (0.000, 0.000, 0.500): 6 Ni at 2.41 Å, 3 Tb at 2.91 Å, 3 Al at 2.91 Å
   Ni (0.329, 0.165, 0.000): 6 Ni at 2.41–2.55 Å, 2 Al at 2.43 Å, 4 Tb at 3.17 Å